# Crystal structures (computed, ±1.2 kcal/mol per atom)

### PrCr2Al20
Space group Fd-3m (No. 227), 184 atoms in the conventional cell, origin choice 2
Cell: a = 14.405 Å
Pr ×8 at 0.3750 0.8750 0.8750; neighbours 16 Al at 3.12–3.20 Å
Al ×48 at 0.3750 0.8750 0.2377; neighbours 2 Cr at 2.55 Å, 10 Al at 2.69–2.81 Å
Al ×96 at 0.6735 0.3084 0.8084; neighbours 8 Al at 2.69–2.89 Å, 1 Cr at 2.77 Å, 1 Pr at 3.20 Å
Al ×16 at 0.0000 0.2500 0.7500; neighbours 2 Pr at 3.12 Å
Cr ×16 at 0.0000 0.2500 0.2500; neighbours 12 Al at 2.55–2.77 Å
Volume 373.7 Å³ per formula unit, formation energy -89 kcal/mol
Same arrangement of atoms: ErCr2Al20, CaCr2Al20, UV2Al20, SmCr2Al20

---

### CrRu2Al
Space group Fm-3m (No. 225), 16 atoms in the conventional cell
Cell: a = 5.934 Å
Al ×4 at 0.5000 0.5000 0.5000; neighbours 8 Ru at 2.57 Å, 6 Cr at 2.97 Å
Cr ×4 at 0.0000 0.0000 0.0000; neighbours 8 Ru at 2.57 Å, 6 Al at 2.97 Å
Ru ×8 at 0.7500 0.7500 0.2500; neighbours 4 Cr at 2.57 Å, 4 Al at 2.57 Å, 6 Ru at 2.97 Å
Volume 52.2 Å³ per formula unit, formation energy -31 kcal/mol
Same arrangement of atoms: LiTmIn2, FeIr2Ga, Mg2RhZn, NbCo2Sn

---

### Cr3Al9Si
Space group P6_3/mmc (No. 194), 26 atoms in the conventional cell
Cell: a = 7.491 Å, c = 7.839 Å
Al ×6 at 0.9141 0.4571 0.7500; neighbours 2 Cr at 2.44 Å, 10 Al at 2.78–2.96 Å
Al ×12 at 0.4033 0.2016 0.0630; neighbours 1 Si at 2.66 Å, 3 Cr at 2.69–2.71 Å, 9 Al at 2.80–2.96 Å
Cr ×6 at 0.2341 0.1171 0.7500; neighbours 8 Al at 2.44–2.71 Å, 2 Si at 2.48 Å, 2 Cr at 2.63 Å
Si ×2 at 0.0000 0.0000 0.5000; neighbours 6 Cr at 2.48 Å, 6 Al at 2.66 Å
Volume 190.4 Å³ per formula unit, formation energy -50 kcal/mol
Same arrangement of atoms: Mn3Al9Si